Solid-state reactions, energies at 0 K (calculated, machine-learned potential)

3 MgI2 + Y2Se3 -> 3 MgSe + 2 YI3
Formation energies (kcal/mol): MgI2 -87.8; Y2Se3 -253.3; MgSe -70.2; YI3 -150.9.
ΔE = 3×(-70.2) + 2×(-150.9) − 3×(-87.8) − 1×(-253.3) ≈ 4 ± 10 kcal/mol

Na2Se + CaO -> Na2O + CaSe
Formation energies (kcal/mol): Na2Se -88; CaO -152; Na2O -99; CaSe -107.
ΔE = 1×(-99) + 1×(-107) − 1×(-88) − 1×(-152) = 34 ± 3 kcal/mol

Sc2Te3 + 2 GdN -> 2 ScN + Gd2Te3
Formation energies (kcal/mol): Sc2Te3 -165; GdN -81; ScN -99; Gd2Te3 -189.
ΔE = 2×(-99) + 1×(-189) − 1×(-165) − 2×(-81) = -60 ± 7 kcal/mol

2 RbCl + Cs2O -> Rb2O + 2 CsCl
Formation energies (kcal/mol): RbCl -104; Cs2O -81; Rb2O -77; CsCl -106.
ΔE = 1×(-77) + 2×(-106) − 2×(-104) − 1×(-81) = 0 ± 3 kcal/mol

2 ScF3 + Y2S3 -> Sc2S3 + 2 YF3
Formation energies (kcal/mol): ScF3 -395.00; Y2S3 -280.95; Sc2S3 -255.36; YF3 -414.50.
ΔE = 1×(-255.36) + 2×(-414.50) − 2×(-395.00) − 1×(-280.95) ≈ -13 ± 7 kcal/mol

Ca3N2 + 2 AlCl3 -> 3 CaCl2 + 2 AlN
Formation energies (kcal/mol): Ca3N2 -97.2; AlCl3 -169.9; CaCl2 -191.4; AlN -75.2.
ΔE = 3×(-191.4) + 2×(-75.2) − 1×(-97.2) − 2×(-169.9) ≈ -288 ± 10 kcal/mol

2 Lu2Te3 + 3 ZrCl4 -> 4 LuCl3 + 3 ZrTe2
Formation energies (kcal/mol): Lu2Te3 -181.9; ZrCl4 -236.2; LuCl3 -227.8; ZrTe2 -71.0.
ΔE = 4×(-227.8) + 3×(-71.0) − 2×(-181.9) − 3×(-236.2) ≈ -52 ± 17 kcal/mol

2 ZnO + HfF4 -> 2 ZnF2 + HfO2
Formation energies (kcal/mol): ZnO -84.2; HfF4 -463.9; ZnF2 -184.6; HfO2 -268.2.
ΔE = 2×(-184.6) + 1×(-268.2) − 2×(-84.2) − 1×(-463.9) ≈ -5 ± 3 kcal/mol

Ag2O + CdI2 -> 2 AgI + CdO
Formation energies (kcal/mol): Ag2O -8; CdI2 -49; AgI -15; CdO -61.
ΔE = 2×(-15) + 1×(-61) − 1×(-8) − 1×(-49) = -34 ± 2 kcal/mol

4 AgF + HfCl4 -> 4 AgCl + HfF4
Formation energies (kcal/mol): AgF -48.8; HfCl4 -239.8; AgCl -30.5; HfF4 -463.9.
ΔE = 4×(-30.5) + 1×(-463.9) − 4×(-48.8) − 1×(-239.8) ≈ -151 ± 2 kcal/mol